## Crystal structures of MgV4P4O20 (calculated, machine-learned potential, ±7 meV/atom)

1) P1, 327.6 Å³ per formula unit, relative energy 0 meV/atom
   Mg: 6 O at 2.01–2.36 Å
   V: 6 O at 1.58–2.41 Å
   P: 4 O at 1.50–1.56 Å
   O: 0 to 1 P at 1.50–1.56 Å, 1 to 2 V at 1.58–2.41 Å, 0 to 1 Mg at 2.01–2.36 Å
2) P1, 332.4 Å³ per formula unit, relative energy 4 meV/atom
   Mg: 6 O at 2.04–2.20 Å
   V: 6 O at 1.58–2.39 Å
   P: 4 O at 1.50–1.56 Å
   O: 0 to 1 P at 1.50–1.56 Å, 1 to 2 V at 1.58–2.39 Å, 0 to 1 Mg at 2.04–2.20 Å
3) P1, 335.4 Å³ per formula unit, relative energy 6 meV/atom
   Mg: 6 O at 1.99–2.24 Å
   V: 6 O at 1.57–2.54 Å
   P: 4 O at 1.50–1.56 Å
   O: 0 to 1 P at 1.50–1.56 Å, 1 to 2 V at 1.57–2.54 Å, 0 to 1 Mg at 1.99–2.24 Å
4) P1, 332.1 Å³ per formula unit, relative energy 5 meV/atom
   Mg: 5 O at 2.01–2.10 Å
   V: 6 O at 1.58–2.38 Å
   P: 4 O at 1.48–1.57 Å
   O: 0 to 1 P at 1.48–1.57 Å, 1 to 2 V at 1.58–2.38 Å, 0 to 1 Mg at 2.01–2.10 Å
5) P1, 330.5 Å³ per formula unit, relative energy 10 meV/atom
   Mg: 6 O at 2.01–2.15 Å
   V: 6 O at 1.59–2.52 Å
   P: 4 O at 1.50–1.57 Å
   O: 0 to 1 P at 1.50–1.57 Å, 1 to 2 V at 1.59–2.52 Å, 0 to 1 Mg at 2.01–2.15 Å

* * *

## Crystal structures of MgV4S8 (±8 kJ/mol)

1) F-43m, 239.7 Å³ per formula unit, relative energy 530.9 kJ/mol
   Mg: 4 S at 2.20 Å
   V: 6 S at 2.28–2.75 Å, 3 V at 2.83 Å
   S: 3 V at 2.28–2.75 Å, 0 to 1 Mg at 2.20 Å

2) C2, 227.4 Å³ per formula unit, relative energy 8.9 kJ/mol
   Mg: 6 S at 2.44–2.63 Å
   V: 6 S at 2.31–2.45 Å, 0 to 1 V at 2.81 Å
   S: 3 V at 2.31–2.45 Å, 0 to 1 Mg at 2.44–2.63 Å

3) F-43m, 227.5 Å³ per formula unit, relative energy 0.0 kJ/mol
   Mg: 4 S at 2.34 Å
   V: 6 S at 2.31–2.49 Å
   S: 3 V at 2.31–2.49 Å, 0 to 1 Mg at 2.34 Å

4) Cm, 222.6 Å³ per formula unit, relative energy 52.7 kJ/mol
   Mg: 6 S at 2.37–2.61 Å
   V: 6 S at 2.19–2.66 Å, 0 to 2 V at 2.87 Å
   S: 3 V at 2.19–2.66 Å, 0 to 1 Mg at 2.37–2.61 Å

* * *

## Crystal structures of MgV5H20NO22 (±30 kJ/mol)

A) P1, 483.5 Å³ per formula unit, energy above the lowest 836.0 kJ/mol; a = 9.522 Å, b = 9.804 Å, c = 11.843 Å, α = 113.4 °, β = 105.2 °, γ = 91.9 °
   Mg: 5 O at 1.98–2.08 Å
   V: 5 to 6 O at 1.58–2.56 Å
   H: 0 to 1 O at 0.96–1.02 Å, 0 to 1 N at 1.02 Å
   N: 2 H at 1.02 Å, 1 O at 1.42 Å
   O: 0 to 2 H at 0.96–1.02 Å, 0 to 5 V at 1.58–2.56 Å, 0 to 1 Mg at 1.98–2.08 Å, 0 to 1 O at 1.46 Å, 0 to 1 N at 1.42 Å

B) P-1, 442.3 Å³ per formula unit, energy above the lowest 0.0 kJ/mol; a = 8.683 Å, b = 10.782 Å, c = 11.063 Å, α = 65.7 °, β = 73.7 °, γ = 72.2 °
   Mg: 6 O at 2.03–2.07 Å
   V: 6 O at 1.60–2.33 Å
   H: 0 to 1 O at 0.96–0.98 Å, 0 to 1 N at 1.02 Å
   N: 4 H at 1.02 Å
   O: 0 to 6 V at 1.60–2.33 Å, 0 to 2 H at 0.96–0.98 Å, 0 to 1 Mg at 2.03–2.07 Å

C) P-1, 481.0 Å³ per formula unit, energy above the lowest 789.5 kJ/mol; a = 8.821 Å, b = 10.371 Å, c = 11.523 Å, α = 67.7 °, β = 81.7 °, γ = 82.6 °
   Mg: 5 O at 1.97–2.18 Å
   V: 5 to 6 O at 1.60–2.54 Å
   H: 0 to 1 O at 0.97–1.00 Å, 0 to 1 H at 0.74 Å, 0 to 1 N at 1.03–1.05 Å
   N: 3 H at 1.03–1.05 Å, 1 O at 1.41 Å
   O: 0 to 2 H at 0.97–1.00 Å, 0 to 4 V at 1.60–2.54 Å, 0 to 1 Mg at 1.97–2.18 Å, 0 to 1 O at 1.44 Å, 0 to 1 N at 1.41 Å